Relaxed crystal structure (calculated, ±0.03 eV per atom)

### Rb2PbCl6
Space group Fm-3m (No. 225), 36 atoms in the conventional cell
Cell: a = 10.067 Å
Rb ×8 at 0.7500 0.2500 0.2500
Pb ×4 at 0.0000 0.5000 0.0000
Cl ×24 at 0.5000 0.2519 0.5000
Volume 255.1 Å³ per formula unit, formation energy -13.65 eV per formula unit

---

Relaxed crystal structures (±0.03 eV/atom)

Pb10Sb10S24Cl3
Space group P-1 (No. 2), 47 atoms in the conventional cell
Cell: a = 4.052 Å, b = 14.873 Å, c = 19.017 Å, α = 84.83 °, β = 89.90 °, γ = 87.64 °
Sb ×2 at 0.1312 0.4810 0.1790; neighbours 4 S at 2.44–2.90 Å
Sb ×2 at 0.8865 0.9257 0.5838; neighbours 3 S at 2.46–2.54 Å
Sb ×2 at 0.8877 0.3745 0.0123; neighbours 4 S at 2.45–2.89 Å
Sb ×2 at 0.1050 0.9727 0.2236; neighbours 4 S at 2.45–2.84 Å
Sb ×2 at 0.9145 0.8364 0.3852; neighbours 4 S at 2.42–2.84 Å
Pb ×2 at 0.5335 0.7350 0.1483; neighbours 7 S at 2.87–3.19 Å
Pb ×2 at 0.4760 0.7789 0.7486; neighbours 7 S at 2.91–3.18 Å
Pb ×2 at 0.4863 0.6840 0.5497; neighbours 5 S at 2.88–3.03 Å, 2 Cl at 2.94–3.11 Å
Pb ×2 at 0.5017 0.1205 0.0568; neighbours 6 S at 2.90–3.16 Å, 2 Cl at 2.92–3.03 Å
Pb ×2 at 0.5220 0.5911 0.3449; neighbours 6 S at 2.88–3.17 Å, 2 Cl at 2.93–3.03 Å
S ×2 at 0.0263 0.7684 0.0413; neighbours 1 Sb at 2.45 Å, 4 Pb at 2.87–3.16 Å
S ×2 at 0.9830 0.8708 0.8314; neighbours 1 Sb at 2.48 Å, 4 Pb at 2.90–3.03 Å
S ×2 at 0.9819 0.7708 0.6388; neighbours 1 Sb at 2.46 Å, 4 Pb at 2.91–3.03 Å
S ×2 at 0.5361 0.5603 0.0846; neighbours 2 Sb at 2.62–2.66 Å, 1 Pb at 2.96 Å
S ×2 at 0.9921 0.6840 0.4409; neighbours 1 Sb at 2.42 Å, 4 Pb at 2.88–3.17 Å
S ×2 at 0.5654 0.4243 0.2624; neighbours 2 Sb at 2.44–2.90 Å, 2 Pb at 3.05 Å
S ×2 at 0.0350 0.6236 0.2342; neighbours 1 Sb at 2.47 Å, 4 Pb at 2.88–3.04 Å
S ×2 at 0.4661 0.3137 0.0945; neighbours 2 Sb at 2.46–2.89 Å, 2 Pb at 3.02–3.18 Å
S ×2 at 0.5480 0.9393 0.1408; neighbours 2 Sb at 2.45–2.84 Å, 2 Pb at 3.01–3.03 Å
S ×2 at 0.4901 0.8743 0.4940; neighbours 2 Sb at 2.54–2.77 Å, 1 Pb at 2.93 Å
S ×2 at 0.4818 0.7913 0.3059; neighbours 2 Sb at 2.47–2.84 Å, 2 Pb at 3.00–3.19 Å
S ×2 at 0.4796 0.9613 0.6788; neighbours 2 Sb at 2.52–2.78 Å, 1 Pb at 2.91 Å
Cl ×2 at 0.0216 0.4633 0.4115; neighbours 4 Pb at 2.93–3.11 Å
Cl ×1 at 0.0000 0.0000 0.0000; neighbours 4 Pb at 2.92–3.03 Å
Volume 1140.4 Å³ per formula unit, formation energy -0.458 eV/atom

TlPb2Cl5
Space group P2_1/c (No. 14), 32 atoms in the conventional cell
Cell: a = 8.840 Å, b = 7.840 Å, c = 12.365 Å, β = 90.19 °
Tl ×4 at 0.4888 0.4495 0.3325; neighbours 8 Cl at 3.14–3.49 Å
Pb ×4 at 0.9936 0.0104 0.8249; neighbours 8 Cl at 2.88–3.34 Å
Pb ×4 at 0.7465 0.0671 0.5062; neighbours 7 Cl at 2.85–3.10 Å
Cl ×4 at 0.2252 0.3456 0.8123; neighbours 3 Pb at 2.85–3.34 Å, 2 Tl at 3.29–3.49 Å
Cl ×4 at 0.7690 0.3118 0.7770; neighbours 3 Pb at 2.90–3.14 Å, 2 Tl at 3.24–3.29 Å
Cl ×4 at 0.4581 0.1770 0.5829; neighbours 2 Pb at 2.85 Å, 2 Tl at 3.14–3.25 Å
Cl ×4 at 0.0434 0.3334 0.0969; neighbours 4 Pb at 2.88–3.11 Å
Cl ×4 at 0.7798 0.4608 0.5014; neighbours 3 Pb at 2.90–3.10 Å, 2 Tl at 3.22–3.31 Å
Volume 214.3 Å³ per formula unit, formation energy -1.211 eV/atom

TlPbCl3
Space group Cm (No. 8), 80 atoms in the conventional cell
Cell: a = 15.382 Å, b = 16.471 Å, c = 11.401 Å, β = 132.39 °
Tl ×2 at 0.0290 0.5000 0.6807; neighbours 8 Cl at 2.91–3.33 Å
Tl ×2 at 0.6531 0.5000 0.6791; neighbours 8 Cl at 2.91–3.31 Å
Tl ×4 at 0.6875 0.3379 0.9923; neighbours 8 Cl at 2.92–3.47 Å
Tl ×4 at 0.2459 0.7509 0.4906; neighbours 8 Cl at 3.24–3.44 Å
Tl ×4 at 0.3040 0.3378 0.9914; neighbours 8 Cl at 2.92–3.50 Å
Pb ×4 at 0.9971 0.2414 0.4917; neighbours 8 Cl at 2.80–3.19 Å
Pb ×2 at 0.3602 0.5000 0.7353; neighbours 7 Cl at 2.79–3.12 Å
Pb ×4 at 0.9943 0.6500 0.9874; neighbours 7 Cl at 2.70–3.23 Å
Pb ×2 at 0.3413 0.5000 0.3302; neighbours 8 Cl at 2.72–3.22 Å
Pb ×2 at 0.9883 0.5000 0.3282; neighbours 8 Cl at 2.70–3.30 Å
Pb ×2 at 0.6611 0.5000 0.2973; neighbours 7 Cl at 2.80–3.20 Å
Cl ×4 at 0.1806 0.3866 0.6301; neighbours 3 Pb at 2.84–3.22 Å, 3 Tl at 3.27–3.33 Å
Cl ×4 at 0.7465 0.6841 0.7596; neighbours 2 Pb at 2.87–3.02 Å, 4 Tl at 3.21–3.35 Å
Cl ×2 at 0.8172 0.5000 0.6323; neighbours 1 Pb at 2.83 Å, 2 Tl at 2.91 Å
Cl ×4 at 0.9519 0.1148 0.6241; neighbours 3 Pb at 2.92–3.16 Å, 3 Tl at 3.29 Å
Cl ×4 at 0.0108 0.8127 0.0229; neighbours 1 Pb at 2.70 Å, 2 Tl at 2.98 Å
Cl ×4 at 0.0125 0.3167 0.7634; neighbours 2 Pb at 2.80–3.19 Å, 4 Tl at 3.22–3.36 Å
Cl ×2 at 0.6157 0.5000 0.0007; neighbours 2 Tl at 2.92 Å, 2 Pb at 2.93–2.96 Å
Cl ×2 at 0.1412 0.5000 0.0178; neighbours 3 Pb at 2.72–3.20 Å, 1 Tl at 2.97 Å
Cl ×4 at 0.2595 0.6764 0.2393; neighbours 3 Pb at 2.93–3.06 Å, 3 Tl at 3.25–3.47 Å
Cl ×4 at 0.8265 0.3892 0.3598; neighbours 3 Pb at 2.80–3.30 Å, 3 Tl at 3.28–3.38 Å
Cl ×2 at 0.3861 0.5000 0.0019; neighbours 2 Pb at 2.79–3.17 Å, 2 Tl at 2.92 Å
Cl ×2 at 0.8755 0.5000 0.0176; neighbours 3 Pb at 2.70–3.23 Å, 1 Tl at 2.97 Å
Cl ×4 at 0.9791 0.3248 0.2425; neighbours 3 Pb at 3.00–3.10 Å, 3 Tl at 3.28–3.50 Å
Cl ×4 at 0.0276 0.1127 0.3618; neighbours 3 Pb at 2.80–3.22 Å, 3 Tl at 3.28–3.44 Å
Cl ×2 at 0.1823 0.5000 0.3649; neighbours 3 Pb at 2.72–3.12 Å
Volume 133.3 Å³ per formula unit, formation energy -1.161 eV/atom

PdCl2
Space group Pnnm (No. 58), 6 atoms in the conventional cell
Cell: a = 3.771 Å, b = 10.788 Å, c = 3.349 Å
Pd ×2 at 0.0000 0.0000 0.0000; neighbours 4 Cl at 2.30 Å
Cl ×4 at 0.6723 0.6334 0.0000; neighbours 2 Pd at 2.30 Å
Volume 68.1 Å³ per formula unit, formation energy -0.610 eV/atom

PdCl2
Space group R-3m (No. 166), 54 atoms in the conventional cell
Cell: a = 12.928 Å, c = 8.490 Å
Pd ×18 at 0.8313 0.9157 0.8392; neighbours 4 Cl at 2.30 Å
Cl ×18 at 0.0830 0.4163 0.6667; neighbours 2 Pd at 2.31 Å
Cl ×18 at 0.8317 0.9158 0.3159; neighbours 2 Pd at 2.30 Å
Volume 68.3 Å³ per formula unit, formation energy -0.611 eV/atom
Same arrangement of atoms: PtCl2

PdCl2
Space group P2_1/c (No. 14), 6 atoms in the conventional cell
Cell: a = 5.512 Å, b = 3.843 Å, c = 6.400 Å, β = 107.85 °
Pd ×2 at 0.5000 0.0000 0.5000; neighbours 4 Cl at 2.30 Å
Cl ×4 at 0.7567 0.2357 0.3128; neighbours 2 Pd at 2.30 Å
Volume 64.5 Å³ per formula unit, formation energy -0.623 eV/atom

PdSCl
Space group P2_1/m (No. 11), 36 atoms in the conventional cell
Cell: a = 7.651 Å, b = 11.857 Å, c = 9.169 Å, β = 110.53 °
Pd ×4 at 0.3960 0.6271 0.9050; neighbours 2 S at 2.28 Å, 2 Cl at 2.38 Å
Pd ×4 at 0.0870 0.6256 0.5522; neighbours 2 S at 2.28 Å, 2 Cl at 2.38 Å
Pd ×2 at 0.6544 0.7500 0.7943; neighbours 2 S at 2.28 Å, 2 Cl at 2.37 Å
Pd ×2 at 0.3447 0.7500 0.4416; neighbours 2 S at 2.28 Å, 2 Cl at 2.38 Å
S ×4 at 0.5436 0.8784 0.5990; neighbours 1 S at 2.13 Å, 2 Pd at 2.28 Å
S ×4 at 0.6432 0.4695 0.3192; neighbours 1 S at 2.13 Å, 2 Pd at 2.28 Å
S ×4 at 0.0830 0.6603 0.7963; neighbours 1 S at 2.13 Å, 2 Pd at 2.28 Å
Cl ×4 at 0.1358 0.6032 0.3118; neighbours 2 Pd at 2.38 Å
Cl ×2 at 0.8303 0.7500 0.4423; neighbours 2 Pd at 2.38 Å
Cl ×4 at 0.2742 0.1045 0.0168; neighbours 2 Pd at 2.37–2.38 Å
Cl ×2 at 0.5853 0.2500 0.8854; neighbours 2 Pd at 2.38 Å
Volume 64.9 Å³ per formula unit, formation energy -0.456 eV/atom

PdS2Cl6
Space group P-1 (No. 2), 9 atoms in the conventional cell
Cell: a = 4.313 Å, b = 6.712 Å, c = 8.107 Å, α = 104.17 °, β = 97.83 °, γ = 94.35 °
Pd ×1 at 0.0000 0.0000 0.0000; neighbours 2 S at 2.29 Å, 2 Cl at 2.30 Å
S ×2 at 0.3192 0.2416 0.2176; neighbours 2 Cl at 2.01 Å, 1 Pd at 2.29 Å
Cl ×2 at 0.7407 0.8052 0.5527; neighbours 1 S at 2.01 Å
Cl ×2 at 0.3049 0.1415 0.8368; neighbours 1 Pd at 2.30 Å
Cl ×2 at 0.0938 0.4947 0.2184; neighbours 1 S at 2.02 Å
Volume 224.0 Å³ per formula unit, formation energy -0.388 eV/atom